Relaxed crystal structures (computed, machine-learned potential, ±0.05 eV per atom)

Na3Mg4Ta8P15S3O72
Space group P1 (No. 1), 105 atoms in the conventional cell
Cell: a = 8.594 Å, b = 8.607 Å, c = 22.144 Å, α = 89.87 °, β = 89.98 °, γ = 60.17 °
Na: neighbours 6 O at 2.27–2.82 Å
Mg: neighbours 6 O at 1.97–2.16 Å
Ta: neighbours 6 O at 1.90–2.06 Å
P: neighbours 4 O at 1.46–1.59 Å
S: neighbours 4 O at 1.43–1.51 Å
O: neighbours 0 to 1 P at 1.46–1.59 Å, 0 to 1 Ta at 1.90–2.06 Å, 0 to 1 Mg at 1.97–2.16 Å, 0 to 1 S at 1.43–1.51 Å, 0 to 1 Na at 2.27–2.82 Å
Volume 1420.9 Å³ per formula unit, formation energy -278.80 eV per formula unit

Ca2Sn2F3
Space group P-1 (No. 2), 14 atoms in the conventional cell
Cell: a = 4.206 Å, b = 6.905 Å, c = 10.309 Å, α = 100.35 °, β = 90.28 °, γ = 99.42 °
Ca ×2 at 0.3444 0.8326 0.3478; neighbours 5 F at 2.23–2.42 Å
Ca ×2 at 0.2710 0.6013 0.6494; neighbours 5 F at 2.19–2.42 Å
Sn ×2 at 0.8363 0.8853 0.8798; neighbours 4 Sn at 2.90–3.11 Å
Sn ×2 at 0.2896 0.6837 0.0127; neighbours 5 Sn at 2.96–3.30 Å
F ×2 at 0.6603 0.1218 0.4295; neighbours 3 Ca at 2.19–2.26 Å
F ×2 at 0.1858 0.2772 0.6614; neighbours 3 Ca at 2.23 Å
F ×2 at 0.7437 0.4914 0.5884; neighbours 4 Ca at 2.27–2.42 Å
Volume 145.2 Å³ per formula unit, formation energy -18.96 eV per formula unit

Dy2ZnAl
Space group Fm-3m (No. 225), 16 atoms in the conventional cell
Cell: a = 7.110 Å
Dy ×8 at 0.7500 0.7500 0.7500; neighbours 4 Al at 3.08 Å, 4 Zn at 3.08 Å, 6 Dy at 3.55 Å
Al ×4 at 0.5000 0.5000 0.5000; neighbours 8 Dy at 3.08 Å
Zn ×4 at 0.0000 0.0000 0.0000; neighbours 8 Dy at 3.08 Å
Volume 89.8 Å³ per formula unit, formation energy -1.73 eV per formula unit
Same arrangement of atoms: Y2IrAu, LiDy2Ir, MgSc2Ga, Sr2ZnPb

Ta2AlC
Space group P6_3/mmc (No. 194), 8 atoms in the conventional cell
Cell: a = 3.062 Å, c = 15.657 Å
Ta ×4 at 0.6667 0.3333 0.9204; neighbours 3 C at 2.16 Å, 1 Al at 2.67 Å, 9 Ta at 3.06 Å
Al ×2 at 0.3333 0.6667 0.2500; neighbours 2 Ta at 2.67 Å
C ×2 at 0.0000 0.0000 0.0000; neighbours 6 Ta at 2.16 Å
Volume 63.6 Å³ per formula unit, formation energy -0.34 eV per formula unit

MgBi2O4
Space group Ima2 (No. 46), 28 atoms in the conventional cell
Cell: a = 6.272 Å, b = 9.285 Å, c = 7.591 Å
Mg ×4 at 0.0000 0.0000 0.0223; neighbours 6 O at 2.04–2.34 Å
Bi ×4 at 0.2500 0.3948 0.9669; neighbours 3 O at 2.07–2.09 Å
Bi ×4 at 0.2500 0.7268 0.2701; neighbours 6 O at 2.03–2.92 Å
O ×4 at 0.2500 0.0372 0.2069; neighbours 2 Bi at 2.07–2.92 Å, 2 Mg at 2.13 Å
O ×8 at 0.5014 0.2525 0.4661; neighbours 3 Bi at 2.09–2.80 Å, 1 Mg at 2.34 Å
O ×4 at 0.7500 0.4817 0.3516; neighbours 1 Bi at 2.03 Å, 2 Mg at 2.04 Å
Volume 110.5 Å³ per formula unit, formation energy -11.13 eV per formula unit

KTlS2O8
Space group R32 (No. 155), 36 atoms in the conventional cell
Cell: a = 4.811 Å, c = 24.260 Å
K ×3 at 0.0000 0.0000 0.5000; neighbours 12 O at 2.86–3.15 Å
Tl ×3 at 0.6667 0.3333 0.3333; neighbours 6 O at 2.21 Å
S ×6 at 0.6667 0.3333 0.5877; neighbours 4 O at 1.44–1.49 Å
O ×18 at 0.0423 0.6651 0.3911; neighbours 1 S at 1.49 Å, 1 Tl at 2.21 Å, 1 K at 3.15 Å
O ×6 at 0.6667 0.3333 0.5284; neighbours 1 S at 1.44 Å, 3 K at 2.86 Å
Volume 162.1 Å³ per formula unit, formation energy -18.99 eV per formula unit

Li9Co5Mn2O16
Space group Cm (No. 8), 64 atoms in the conventional cell
Cell: a = 18.916 Å, b = 2.804 Å, c = 9.905 Å, β = 95.95 °
Li ×2 at 0.6405 0.0000 0.9164; neighbours 5 O at 1.92–2.17 Å
Li ×2 at 0.8620 0.0000 0.8234; neighbours 6 O at 1.98–2.47 Å
Li ×2 at 0.6306 0.5000 0.6875; neighbours 6 O at 1.94–2.18 Å
Li ×2 at 0.8727 0.5000 0.5695; neighbours 6 O at 1.93–2.19 Å
Li ×2 at 0.6310 0.0000 0.4420; neighbours 6 O at 2.00–2.18 Å
Li ×2 at 0.8666 0.0000 0.3167; neighbours 6 O at 1.99–2.17 Å
Li ×2 at 0.6312 0.5000 0.1840; neighbours 6 O at 1.93–2.26 Å
Li ×2 at 0.8635 0.5000 0.0692; neighbours 6 O at 1.88–2.42 Å
Li ×2 at 0.7524 0.5000 0.8765; neighbours 6 O at 2.01–2.07 Å
Mn ×2 at 0.5011 0.5000 0.9927; neighbours 6 O at 1.92–2.26 Å, 2 Mn at 2.80 Å
Mn ×2 at 0.9965 0.5000 0.2576; neighbours 6 O at 1.88–1.93 Å, 2 Mn at 2.80 Å
Co ×2 at 0.5035 0.0000 0.7444; neighbours 6 O at 1.90–1.96 Å
Co ×2 at 0.7505 0.0000 0.6273; neighbours 6 O at 1.79–1.98 Å
Co ×2 at 0.5001 0.5000 0.5015; neighbours 6 O at 1.87–1.96 Å
Co ×2 at 0.7492 0.5000 0.3747; neighbours 6 O at 1.91 Å
Co ×2 at 0.7490 0.0000 0.1210; neighbours 6 O at 1.85–2.00 Å
O ×2 at 0.5505 0.0000 0.1025; neighbours 3 Mn at 1.93–1.95 Å, 2 Li at 2.17 Å
O ×2 at 0.8092 0.0000 0.9856; neighbours 1 Co at 1.85 Å, 5 Li at 1.88–2.01 Å
O ×2 at 0.5612 0.5000 0.8291; neighbours 2 Co at 1.92 Å, 3 Li at 2.02–2.17 Å, 1 Mn at 2.07 Å
O ×2 at 0.8076 0.5000 0.7069; neighbours 2 Co at 1.89 Å, 4 Li at 1.93–2.07 Å
O ×2 at 0.5541 0.0000 0.5880; neighbours 3 Co at 1.89–1.90 Å, 3 Li at 2.16–2.18 Å
O ×2 at 0.8043 0.0000 0.4663; neighbours 3 Co at 1.92–1.98 Å, 3 Li at 1.99–2.10 Å
O ×2 at 0.5541 0.5000 0.3433; neighbours 2 Mn at 1.92 Å, 1 Co at 1.96 Å, 3 Li at 2.18–2.26 Å
O ×2 at 0.8023 0.5000 0.2213; neighbours 3 Co at 1.91–1.94 Å, 3 Li at 1.99–2.02 Å
O ×2 at 0.6936 0.0000 0.7616; neighbours 1 Co at 1.79 Å, 5 Li at 1.92–2.06 Å
O ×2 at 0.9487 0.0000 0.6533; neighbours 3 Co at 1.87–1.91 Å, 3 Li at 2.12–2.47 Å
O ×2 at 0.6962 0.5000 0.5289; neighbours 3 Co at 1.91–1.94 Å, 3 Li at 2.00–2.10 Å
O ×2 at 0.9446 0.5000 0.4098; neighbours 1 Mn at 1.88 Å, 2 Co at 1.92 Å, 3 Li at 2.17–2.19 Å
O ×2 at 0.6940 0.0000 0.2831; neighbours 3 Co at 1.92–2.00 Å, 3 Li at 2.02–2.07 Å
O ×2 at 0.9401 0.0000 0.1771; neighbours 3 Mn at 1.89–2.26 Å, 3 Li at 2.06–2.21 Å
O ×2 at 0.6922 0.5000 0.0393; neighbours 2 Co at 1.90 Å, 4 Li at 1.93–2.07 Å
O ×2 at 0.9470 0.5000 0.8994; neighbours 2 Mn at 1.92 Å, 1 Co at 1.96 Å, 3 Li at 2.21–2.42 Å
Volume 261.3 Å³ per formula unit, formation energy -58.87 eV per formula unit

Li2UW2O10
Space group P2_12_12 (No. 18), 60 atoms in the conventional cell
Cell: a = 7.444 Å, b = 7.804 Å, c = 12.608 Å
Li ×2 at 0.0000 0.0000 0.2394; neighbours 4 O at 1.92–2.10 Å
Li ×2 at 0.5000 0.0000 0.2546; neighbours 4 O at 1.97–2.09 Å
Li ×4 at 0.7480 0.2056 0.2607; neighbours 5 O at 1.89–2.38 Å
U ×2 at 0.0000 0.0000 0.7726; neighbours 7 O at 1.84–2.42 Å
U ×2 at 0.5000 0.0000 0.7286; neighbours 7 O at 1.84–2.40 Å
W ×4 at 0.2507 0.0324 0.4896; neighbours 6 O at 1.75–2.19 Å
W ×4 at 0.7491 0.0400 0.0082; neighbours 6 O at 1.75–2.18 Å
O ×2 at 0.0000 0.0000 0.9646; neighbours 2 W at 1.97 Å, 1 U at 2.42 Å
O ×2 at 0.5000 0.0000 0.0233; neighbours 2 W at 1.89 Å
O ×2 at 0.0000 0.0000 0.4776; neighbours 2 W at 1.89 Å
O ×2 at 0.5000 0.0000 0.5381; neighbours 2 W at 1.97 Å, 1 U at 2.40 Å
O ×4 at 0.7191 0.9848 0.8508; neighbours 1 W at 2.04 Å, 2 U at 2.25–2.31 Å
O ×4 at 0.2181 0.0279 0.6492; neighbours 1 W at 2.03 Å, 2 U at 2.26–2.34 Å, 1 Li at 2.38 Å
O ×4 at 0.8011 0.0378 0.1449; neighbours 1 W at 1.77 Å, 2 Li at 1.92–2.00 Å
O ×4 at 0.3034 0.9731 0.3577; neighbours 1 W at 1.77 Å, 2 Li at 1.89–1.97 Å
O ×4 at 0.9969 0.2362 0.7741; neighbours 1 U at 1.84 Å, 2 Li at 1.97–2.09 Å
O ×4 at 0.5036 0.2363 0.7261; neighbours 1 U at 1.84 Å, 2 Li at 1.96–2.10 Å
O ×4 at 0.2425 0.2386 0.0148; neighbours 2 W at 1.75–2.18 Å
O ×4 at 0.7574 0.2439 0.5184; neighbours 2 W at 1.75–2.19 Å
Volume 183.1 Å³ per formula unit, formation energy -38.61 eV per formula unit